# Crystal structure (computed, ±0.03 eV per atom)

### K5Ti3F14
Space group C2/c (No. 15), 88 atoms in the conventional cell
Cell: a = 10.920 Å, b = 10.918 Å, c = 11.517 Å, β = 90.10 °
K ×4 at 0.0000 0.2175 0.2500; neighbours 8 F at 2.54–3.08 Å
K ×8 at 0.2166 0.5008 0.2478; neighbours 8 F at 2.54–3.12 Å
K ×4 at 0.5000 0.2844 0.2500; neighbours 8 F at 2.55–3.11 Å
K ×4 at 0.2500 0.2500 0.0000; neighbours 8 F at 2.79–2.87 Å
Ti ×4 at 0.5000 0.0000 0.5000; neighbours 6 F at 1.93–2.02 Å
Ti ×4 at 0.5000 0.5000 0.5000; neighbours 6 F at 1.93–2.02 Å
Ti ×4 at 0.2500 0.2500 0.5000; neighbours 6 F at 1.92–2.00 Å
F ×8 at 0.9299 0.3863 0.3862; neighbours 1 Ti at 1.96 Å, 3 K at 2.54–2.79 Å
F ×8 at 0.5656 0.1091 0.3839; neighbours 1 Ti at 1.93 Å, 3 K at 2.56–2.86 Å
F ×8 at 0.1131 0.9292 0.3866; neighbours 1 Ti at 1.96 Å, 3 K at 2.54–2.79 Å
F ×8 at 0.3904 0.5650 0.3835; neighbours 1 Ti at 1.93 Å, 3 K at 2.55–2.87 Å
F ×8 at 0.7509 0.2504 0.8336; neighbours 1 Ti at 1.92 Å, 4 K at 2.90–2.94 Å
F ×8 at 0.1622 0.5893 0.9995; neighbours 2 Ti at 2.00–2.02 Å, 2 K at 3.07–3.12 Å
F ×8 at 0.5894 0.3378 0.9987; neighbours 2 Ti at 2.00–2.02 Å, 2 K at 3.08–3.11 Å
Volume 343.3 Å³ per formula unit, formation energy -75.23 eV per formula unit

---

# Crystal structures (±0.05 eV/atom)

Ba2ZrSnO6
Space group Fm-3m (No. 225), 40 atoms in the conventional cell
Cell: a = 8.278 Å
Ba ×8 at 0.2500 0.7500 0.2500; neighbours 12 O at 2.93 Å
Zr ×4 at 0.0000 0.0000 0.0000; neighbours 6 O at 2.08 Å
Sn ×4 at 0.5000 0.5000 0.5000; neighbours 6 O at 2.06 Å
O ×24 at 0.0000 0.0000 0.7484; neighbours 1 Sn at 2.06 Å, 1 Zr at 2.08 Å, 4 Ba at 2.93 Å
Volume 141.8 Å³ per formula unit, formation energy -3.165 eV/atom

NaLi3H8N4
Space group I-4 (No. 82), 32 atoms in the conventional cell
Cell: a = 4.985 Å, c = 11.400 Å
Na ×2 at 0.5000 0.5000 0.5000; neighbours 4 N at 2.46 Å
Li ×2 at 0.0000 0.5000 0.2500; neighbours 4 N at 2.04 Å
Li ×4 at 0.5000 0.5000 0.2612; neighbours 4 N at 2.07–2.16 Å
H ×8 at 0.6754 0.9236 0.3609; neighbours 1 N at 1.02 Å
H ×8 at 0.9023 0.7445 0.4196; neighbours 1 N at 1.02 Å
N ×8 at 0.7671 0.7421 0.3522; neighbours 2 H at 1.02 Å, 3 Li at 2.04–2.16 Å, 1 Na at 2.46 Å
Volume 141.7 Å³ per formula unit, formation energy -0.501 eV/atom

BaVO3
Space group P-3m1 (No. 164), 25 atoms in the conventional cell
Cell: a = 5.636 Å, c = 11.359 Å
Ba ×2 at 0.6667 0.3333 0.0923; neighbours 12 O at 2.82–2.89 Å
Ba ×2 at 0.6667 0.3333 0.7100; neighbours 12 O at 2.75–2.89 Å
Ba ×1 at 0.0000 0.0000 0.5000; neighbours 12 O at 2.77–2.82 Å
V ×1 at 0.0000 0.0000 0.0000; neighbours 6 O at 1.90 Å, 2 V at 2.47 Å
V ×2 at 0.6667 0.3333 0.4065; neighbours 6 O at 1.94–2.02 Å
V ×2 at 0.0000 0.0000 0.7828; neighbours 6 O at 1.89–1.98 Å, 1 V at 2.47 Å
O ×6 at 0.8464 0.1536 0.8969; neighbours 2 V at 1.90–1.98 Å, 4 Ba at 2.75–2.83 Å
O ×6 at 0.8340 0.1660 0.3027; neighbours 2 V at 1.89–2.02 Å, 4 Ba at 2.77–2.89 Å
O ×3 at 0.5000 0.0000 0.5000; neighbours 2 V at 1.94 Å, 4 Ba at 2.82–2.89 Å
Volume 62.5 Å³ per formula unit, formation energy -2.934 eV/atom

LiIn2
Space group Fd-3m (No. 227), 48 atoms in the conventional cell, origin choice 2
Cell: a = 10.328 Å
Li ×16 at 0.7500 0.7500 0.5000; neighbours 6 In at 2.80 Å
In ×32 at 0.4804 0.4804 0.7696; neighbours 3 Li at 2.80 Å, 3 In at 3.08 Å
Volume 68.9 Å³ per formula unit, formation energy -0.030 eV/atom

RbMg6Al
Space group Pm (No. 6), 8 atoms in the conventional cell
Cell: a = 6.535 Å, b = 4.662 Å, c = 7.585 Å, β = 97.58 °
Rb ×1 at 0.6537 0.5000 0.4817; neighbours 2 Al at 3.59 Å, 14 Mg at 3.78–4.12 Å, 2 Rb at 4.66 Å
Mg ×1 at 0.9508 0.0000 0.8399; neighbours 1 Al at 2.77 Å, 6 Mg at 3.04–3.20 Å, 2 Rb at 3.90 Å
Mg ×1 at 0.3902 0.0000 0.0733; neighbours 1 Al at 2.94 Å, 7 Mg at 3.13–3.31 Å, 2 Rb at 4.07 Å
Mg ×1 at 0.1474 0.0000 0.4833; neighbours 1 Al at 2.85 Å, 5 Mg at 3.14–3.24 Å, 4 Rb at 3.98–4.05 Å
Mg ×1 at 0.6791 0.5000 0.9823; neighbours 2 Al at 2.89 Å, 6 Mg at 3.02–3.20 Å, 2 Rb at 3.78–3.81 Å
Mg ×1 at 0.1094 0.5000 0.1832; neighbours 2 Al at 2.92 Å, 6 Mg at 3.02–3.29 Å, 2 Rb at 3.96–3.97 Å
Mg ×1 at 0.2300 0.5000 0.7762; neighbours 8 Mg at 3.04–3.31 Å, 2 Rb at 3.78–4.12 Å
Al ×1 at 0.8395 0.0000 0.1802; neighbours 7 Mg at 2.77–2.94 Å, 2 Rb at 3.59 Å
Volume 229.1 Å³ per formula unit, formation energy 0.167 eV/atom

Cu3Pb3P4O16
Space group C2/c (No. 15), 104 atoms in the conventional cell
Cell: a = 17.649 Å, b = 4.892 Å, c = 17.842 Å, β = 116.14 °
Cu ×4 at 0.2500 0.7500 0.5000; neighbours 4 O at 1.91–1.96 Å
Cu ×8 at 0.2246 0.2217 0.3528; neighbours 5 O at 1.93–2.10 Å
P ×8 at 0.6350 0.7427 0.4702; neighbours 4 O at 1.51–1.57 Å
P ×8 at 0.3496 0.2254 0.2625; neighbours 4 O at 1.53–1.57 Å
Pb ×4 at 0.5000 0.7107 0.2500; neighbours 6 O at 2.33–2.74 Å
Pb ×8 at 0.3938 0.6938 0.4055; neighbours 8 O at 2.40–2.91 Å
O ×8 at 0.7078 0.5664 0.5375; neighbours 1 P at 1.57 Å, 2 Cu at 1.96–2.07 Å, 1 Pb at 2.73 Å
O ×8 at 0.6328 0.6788 0.3852; neighbours 1 P at 1.53 Å, 1 Cu at 1.96 Å, 1 Pb at 2.52 Å
O ×8 at 0.6554 0.0451 0.4945; neighbours 1 P at 1.54 Å, 1 Cu at 1.91 Å, 1 Pb at 2.63 Å
O ×8 at 0.5537 0.6636 0.4738; neighbours 1 P at 1.51 Å, 2 Pb at 2.54–2.61 Å
O ×8 at 0.3593 0.9145 0.2584; neighbours 1 P at 1.54 Å, 1 Cu at 2.10 Å, 2 Pb at 2.65–2.74 Å
O ×8 at 0.3228 0.2866 0.3337; neighbours 1 P at 1.57 Å, 1 Cu at 1.93 Å, 1 Pb at 2.40 Å
O ×8 at 0.2823 0.3271 0.1783; neighbours 1 P at 1.53 Å, 1 Cu at 2.00 Å, 1 Pb at 2.87 Å
O ×8 at 0.4348 0.3690 0.2916; neighbours 1 P at 1.53 Å, 2 Pb at 2.33–2.91 Å
Volume 345.7 Å³ per formula unit, formation energy -1.938 eV/atom

RbEu3
Space group Pm-3m (No. 221), 4 atoms in the conventional cell
Cell: a = 6.075 Å
Rb ×1 at 0.5000 0.5000 0.5000; neighbours 12 Eu at 4.30 Å
Eu ×3 at 0.5000 0.0000 0.0000; neighbours 4 Rb at 4.30 Å, 8 Eu at 4.30 Å
Volume 224.2 Å³ per formula unit, formation energy 0.179 eV/atom

KMo3Br7
Space group Pnnn (No. 48), 88 atoms in the conventional cell, origin choice 2
Cell: a = 13.615 Å, b = 13.777 Å, c = 13.792 Å
K ×4 at 0.5000 0.5000 0.5000; neighbours 6 Br at 3.21–3.27 Å
K ×2 at 0.2500 0.2500 0.2500; neighbours 8 Br at 3.20–3.44 Å
K ×2 at 0.7500 0.2500 0.7500; neighbours 8 Br at 3.19–3.43 Å
Mo ×8 at 0.3737 0.4692 0.9580; neighbours 5 Br at 2.58–2.60 Å, 4 Mo at 2.63 Å
Mo ×8 at 0.4693 0.4564 0.1239; neighbours 5 Br at 2.59–2.61 Å, 4 Mo at 2.63 Å
Mo ×8 at 0.5424 0.3763 0.9667; neighbours 5 Br at 2.58–2.61 Å, 4 Mo at 2.63 Å
Br ×8 at 0.8032 0.4527 0.6149; neighbours 3 Mo at 2.59–2.61 Å, 1 K at 3.43 Å
Br ×8 at 0.1991 0.4237 0.9016; neighbours 1 Mo at 2.58 Å, 1 K at 3.21 Å
Br ×8 at 0.4240 0.3988 0.2989; neighbours 1 Mo at 2.61 Å, 2 K at 3.20–3.27 Å
Br ×8 at 0.4480 0.3898 0.8048; neighbours 3 Mo at 2.58 Å
Br ×8 at 0.6358 0.3646 0.1310; neighbours 3 Mo at 2.60 Å
Br ×8 at 0.1138 0.3042 0.4534; neighbours 3 Mo at 2.59–2.61 Å, 1 K at 3.44 Å
Br ×8 at 0.9016 0.2989 0.9196; neighbours 1 Mo at 2.61 Å, 2 K at 3.19–3.27 Å
Volume 323.4 Å³ per formula unit, formation energy -0.973 eV/atom